Crystal structure (computed, ±0.03 eV per atom)

Li4Co2MnO7
Space group P1 (No. 1), 28 atoms in the conventional cell
Cell: a = 2.812 Å, b = 5.709 Å, c = 14.727 Å, α = 96.23 °, β = 95.44 °, γ = 90.00 °
Li ×1 at 0.4239 0.2173 0.8465; neighbours 6 O at 2.00–2.26 Å
Li ×1 at 0.2891 0.6319 0.5768; neighbours 6 O at 1.97–2.23 Å
Li ×1 at 0.1507 0.0828 0.3016; neighbours 6 O at 1.98–2.37 Å
Li ×1 at 0.8557 0.9276 0.6988; neighbours 5 O at 1.97–2.02 Å
Li ×1 at 0.7157 0.3622 0.4326; neighbours 6 O at 1.96–2.12 Å
Li ×1 at 0.5754 0.7916 0.1507; neighbours 6 O at 2.07–2.16 Å
Li ×1 at 0.9921 0.4955 0.9841; neighbours 5 O at 1.89–2.14 Å
Li ×1 at 0.8498 0.4137 0.7057; neighbours 6 O at 1.97–2.17 Å
Mn ×1 at 0.9992 0.9952 0.9981; neighbours 6 O at 1.82–2.06 Å, 2 Mn at 2.81 Å
Mn ×1 at 0.5756 0.2960 0.1510; neighbours 6 O at 1.93–2.19 Å, 2 Mn at 2.81 Å
Co ×1 at 0.7142 0.8602 0.4311; neighbours 6 O at 1.89–1.94 Å
Co ×1 at 0.4166 0.6911 0.8315; neighbours 5 O at 1.75–2.08 Å
Co ×1 at 0.2810 0.1459 0.5710; neighbours 6 O at 1.78–1.95 Å
Co ×1 at 0.1475 0.5764 0.2954; neighbours 6 O at 1.89–1.97 Å
O ×1 at 0.5007 0.2255 0.0011; neighbours 3 Mn at 1.92–2.19 Å, 3 Li at 2.12–2.26 Å
O ×1 at 0.3581 0.6859 0.7120; neighbours 1 Co at 1.75 Å, 5 Li at 1.97–2.10 Å
O ×1 at 0.2167 0.0871 0.4371; neighbours 3 Co at 1.91–1.95 Å, 3 Li at 1.98–2.12 Å
O ×1 at 0.9371 0.9486 0.8732; neighbours 1 Mn at 1.82 Å, 2 Co at 2.08 Å, 2 Li at 2.15 Å
O ×1 at 0.7875 0.3640 0.5666; neighbours 2 Co at 1.87–1.90 Å, 4 Li at 1.96–2.08 Å
O ×1 at 0.6491 0.8063 0.2985; neighbours 3 Co at 1.92 Å, 3 Li at 2.11–2.16 Å
O ×1 at 0.0802 0.5282 0.1600; neighbours 2 Mn at 1.93 Å, 1 Co at 1.97 Å, 2 Li at 2.07 Å
O ×1 at 0.3494 0.1682 0.6933; neighbours 1 Co at 1.78 Å, 5 Li at 1.97–2.23 Å
O ×1 at 0.2111 0.6330 0.4246; neighbours 3 Co at 1.89–1.91 Å, 3 Li at 2.10–2.23 Å
O ×1 at 0.0694 0.0611 0.1389; neighbours 3 Mn at 1.94–2.06 Å, 3 Li at 2.10–2.37 Å
O ×1 at 0.7739 0.9132 0.5607; neighbours 3 Co at 1.89–1.93 Å, 3 Li at 2.02–2.18 Å
O ×1 at 0.6476 0.3469 0.2956; neighbours 2 Co at 1.92 Å, 3 Li at 2.00–2.07 Å, 1 Mn at 2.11 Å
O ×1 at 0.5046 0.7771 0.0090; neighbours 2 Mn at 1.90 Å, 3 Li at 2.07–2.14 Å
O ×1 at 0.9280 0.4675 0.8544; neighbours 4 Li at 1.89–2.17 Å, 2 Co at 1.95 Å
Volume 117.0 Å³ per formula unit, formation energy -25.83 eV per formula unit